# SnH6CNI3 polymorphs (calculated, machine-learned potential, ±1.9 kcal/mol)

1) P1, 234.0 Å³ per formula unit, energy above the lowest 0.5 kcal/mol; a = 8.710 Å, b = 8.722 Å, c = 12.325 Å, α = 90.3 °, β = 91.5 °, γ = 91.0 °
   Sn: 6 I at 2.99–3.31 Å
   H: 0 to 1 C at 1.08 Å, 0 to 1 N at 1.02 Å
   C: 3 H at 1.08 Å, 1 N at 1.48 Å
   I: 2 Sn at 2.99–3.31 Å
   N: 3 H at 1.02 Å, 1 C at 1.48 Å

2) Pc, 232.8 Å³ per formula unit, energy above the lowest 0.0 kcal/mol; a = 8.941 Å, b = 8.390 Å, c = 15.263 Å, β = 125.6 °
   Sn: 6 I at 2.99–3.28 Å
   H: 0 to 1 N at 1.02 Å, 0 to 1 C at 1.09 Å
   C: 3 H at 1.09 Å, 1 N at 1.49 Å
   I: 2 Sn at 2.99–3.28 Å
   N: 3 H at 1.02 Å, 1 C at 1.49 Å


# SnH8N2Cl6 polymorphs (±11 kJ/mol)

A) Fm-3m, 252.5 Å³ per formula unit, energy above the lowest 25.0 kJ/mol; a = 10.033 Å
   Sn (0.000, 0.500, 0.000): 6 Cl at 2.42 Å
   H (0.691, 0.691, 0.309): 1 N at 1.02 Å
   N (0.750, 0.750, 0.250): 4 H at 1.02 Å
   Cl (0.000, 0.000, 0.259): 1 Sn at 2.42 Å
B) Fm-3m, 242.2 Å³ per formula unit, energy above the lowest 0.0 kJ/mol; a = 9.895 Å
   Sn (0.500, 0.500, 0.000): 6 Cl at 2.42 Å
   H (0.690, 0.810, 0.190): 1 N at 1.02 Å
   N (0.750, 0.750, 0.250): 4 H at 1.02 Å
   Cl (0.000, 0.745, 0.500): 1 Sn at 2.42 Å


# SnI2 polymorphs (±1.9 kJ/mol)

A) C2/m, 111.4 Å³ per formula unit, energy above the lowest 0.0 kJ/mol; a = 14.048 Å, b = 4.403 Å, c = 10.820 Å, β = 92.5 °
   Sn (0.500, 0.500, 0.000): 6 I at 3.13–3.16 Å
   Sn (0.765, 0.500, 0.307): 7 I at 3.01–3.64 Å
   I (0.579, 0.500, 0.731): 3 Sn at 3.15–3.16 Å
   I (0.862, 0.500, 0.560): 3 Sn at 3.01–3.21 Å
   I (0.851, 0.500, 0.921): 4 Sn at 3.13–3.64 Å
B) P4_2/mnm, 127.2 Å³ per formula unit, energy above the lowest 15.5 kJ/mol; a = 7.474 Å, c = 4.556 Å
   Sn (0.500, 0.500, 0.000): 6 I at 3.13 Å
   I (0.796, 0.796, 0.000): 3 Sn at 3.13 Å